Relaxed crystal structures (computed, from a machine-learned potential, ±5 kJ/mol per atom)

### Rb2UN4O14
Space group P2_1/c (No. 14), 42 atoms in the conventional cell
Cell: a = 6.428 Å, b = 7.734 Å, c = 12.726 Å, β = 109.22 °
Rb ×4 at 0.3212 0.4794 0.1595; neighbours 11 O at 2.89–3.35 Å
U ×2 at 0.0000 0.5000 0.5000; neighbours 8 O at 1.77–2.52 Å
N ×4 at 0.8235 0.7555 0.1297; neighbours 3 O at 1.21–1.28 Å
N ×4 at 0.2586 0.7244 0.8868; neighbours 3 O at 1.23–1.29 Å
O ×4 at 0.2547 0.1564 0.3204; neighbours 1 N at 1.21 Å, 2 Rb at 2.99–3.35 Å
O ×4 at 0.9185 0.7048 0.0614; neighbours 1 N at 1.28 Å, 1 U at 2.52 Å, 2 Rb at 3.03–3.08 Å
O ×4 at 0.9305 0.2613 0.6038; neighbours 1 N at 1.29 Å, 1 U at 2.40 Å, 1 Rb at 3.02 Å
O ×4 at 0.7300 0.0040 0.9023; neighbours 1 U at 1.77 Å, 1 Rb at 3.33 Å
O ×4 at 0.7232 0.2688 0.2063; neighbours 1 N at 1.23 Å, 2 Rb at 2.89–2.94 Å
O ×4 at 0.4105 0.6809 0.9702; neighbours 1 N at 1.23 Å, 2 Rb at 3.02–3.08 Å
O ×4 at 0.1806 0.0821 0.8589; neighbours 1 N at 1.27 Å, 1 U at 2.52 Å, 1 Rb at 3.00 Å
Volume 298.7 Å³ per formula unit, formation energy -2480 kJ/mol

### CuH3AsO5
Space group P-1 (No. 2), 80 atoms in the conventional cell
Cell: a = 6.417 Å, b = 8.041 Å, c = 15.608 Å, α = 86.71 °, β = 83.99 °, γ = 84.43 °
Cu ×2 at 0.6376 0.6363 0.9570; neighbours 5 O at 1.95–2.46 Å
Cu ×2 at 0.1115 0.1482 0.5481; neighbours 6 O at 1.94–2.42 Å
Cu ×2 at 0.6131 0.5929 0.5600; neighbours 6 O at 1.95–2.37 Å
Cu ×2 at 0.1447 0.0881 0.9336; neighbours 6 O at 1.93–2.40 Å
As ×2 at 0.0886 0.5587 0.6021; neighbours 4 O at 1.65–1.71 Å
As ×2 at 0.1399 0.6378 0.9112; neighbours 4 O at 1.66–1.73 Å
As ×2 at 0.6065 0.1455 0.5932; neighbours 4 O at 1.67–1.73 Å
As ×2 at 0.6465 0.0281 0.8965; neighbours 4 O at 1.67–1.71 Å
H ×2 at 0.1160 0.6311 0.7386; neighbours 1 O at 1.00 Å
H ×2 at 0.3618 0.8267 0.8574; neighbours 1 O at 1.00 Å
H ×2 at 0.7901 0.3407 0.6459; neighbours 1 O at 1.01 Å
H ×2 at 0.6513 0.0818 0.7529; neighbours 1 O at 1.01 Å
H ×2 at 0.6661 0.3826 0.8098; neighbours 1 O at 0.97 Å
H ×2 at 0.8429 0.4980 0.8146; neighbours 1 O at 0.98 Å
H ×2 at 0.0964 0.9060 0.6658; neighbours 1 O at 0.98 Å
H ×2 at 0.2752 0.0172 0.6767; neighbours 1 O at 0.99 Å
H ×2 at 0.6088 0.6209 0.7243; neighbours 1 O at 0.98 Å
H ×2 at 0.5706 0.8028 0.6775; neighbours 1 O at 0.98 Å
H ×2 at 0.0536 0.1655 0.7804; neighbours 1 O at 0.97 Å
H ×2 at 0.1472 0.3163 0.8194; neighbours 1 O at 0.99 Å
O ×2 at 0.0272 0.3751 0.6448; neighbours 1 As at 1.65 Å, 1 Cu at 2.42 Å
O ×2 at 0.9030 0.6561 0.5426; neighbours 1 As at 1.69 Å, 2 Cu at 1.96–2.06 Å
O ×2 at 0.3232 0.5523 0.5423; neighbours 1 As at 1.68 Å, 2 Cu at 1.97–2.02 Å
O ×2 at 0.1085 0.5204 0.8304; neighbours 1 As at 1.66 Å
O ×2 at 0.9218 0.6766 0.9779; neighbours 1 As at 1.67 Å, 2 Cu at 1.95–2.39 Å
O ×2 at 0.3454 0.5704 0.9677; neighbours 1 As at 1.69 Å, 2 Cu at 1.98 Å
O ×2 at 0.4100 0.1814 0.5304; neighbours 1 As at 1.67 Å, 2 Cu at 1.95–2.24 Å
O ×2 at 0.8325 0.0869 0.5352; neighbours 1 As at 1.67 Å, 2 Cu at 1.94–2.33 Å
O ×2 at 0.5457 0.0140 0.6769; neighbours 1 As at 1.67 Å
O ×2 at 0.6064 0.8322 0.8752; neighbours 1 As at 1.68 Å, 1 Cu at 1.98 Å
O ×2 at 0.4320 0.1385 0.9406; neighbours 1 As at 1.67 Å, 2 Cu at 1.94–2.46 Å
O ×2 at 0.8466 0.0455 0.9560; neighbours 1 As at 1.68 Å, 2 Cu at 1.97 Å
O ×2 at 0.0892 0.6935 0.6832; neighbours 1 H at 1.00 Å, 1 As at 1.71 Å
O ×2 at 0.2053 0.8275 0.8629; neighbours 1 H at 1.00 Å, 1 As at 1.73 Å, 1 Cu at 2.40 Å
O ×2 at 0.6372 0.3317 0.6390; neighbours 1 H at 1.01 Å, 1 As at 1.73 Å, 1 Cu at 2.37 Å
O ×2 at 0.7240 0.1270 0.8001; neighbours 1 H at 1.01 Å, 1 As at 1.71 Å
O ×2 at 0.6900 0.4982 0.8163; neighbours 2 H at 0.97 Å
O ×2 at 0.1291 0.0225 0.6617; neighbours 2 H at 0.98 Å, 1 Cu at 2.00 Å
O ×2 at 0.5533 0.6830 0.6744; neighbours 2 H at 0.98 Å, 1 Cu at 1.95 Å
O ×2 at 0.1532 0.1933 0.8188; neighbours 2 H at 0.97–0.99 Å, 1 Cu at 1.93 Å
Volume 99.5 Å³ per formula unit, formation energy -1160 kJ/mol

### Co23B6
Space group Fm-3m (No. 225), 116 atoms in the conventional cell
Cell: a = 10.389 Å
Co ×32 at 0.6196 0.1196 0.3804; neighbours 3 B at 2.06 Å, 10 Co at 2.35–2.57 Å
Co ×48 at 0.5000 0.3307 0.3307; neighbours 2 B at 2.08 Å, 12 Co at 2.37–2.85 Å
Co ×8 at 0.7500 0.2500 0.2500; neighbours 16 Co at 2.35–2.85 Å
Co ×4 at 0.0000 0.0000 0.5000; neighbours 12 Co at 2.49 Å
B ×24 at 0.7238 0.0000 0.5000; neighbours 8 Co at 2.06–2.08 Å
Volume 280.3 Å³ per formula unit, formation energy -355 kJ/mol
Same arrangement of atoms: Ni23B6

### YCu
Space group Pm-3m (No. 221), 2 atoms in the conventional cell
Cell: a = 3.460 Å
Y ×1 at 0.5000 0.5000 0.5000; neighbours 8 Cu at 3.00 Å, 6 Y at 3.46 Å
Cu ×1 at 0.0000 0.0000 0.0000; neighbours 8 Y at 3.00 Å
Volume 41.4 Å³ per formula unit, formation energy -42 kJ/mol
Same arrangement of atoms: ErP, HoIn, ErCd, LiBe

---

Relaxed crystal structure (±0.05 eV/atom)

### MgCd
Space group Cmcm (No. 63), 8 atoms in the conventional cell
Cell: a = 3.245 Å, b = 11.179 Å, c = 4.701 Å
Mg ×4 at 0.0000 0.8346 0.7500; neighbours 7 Cd at 2.90–3.14 Å, 6 Mg at 3.25–3.43 Å
Cd ×4 at 0.5000 0.0753 0.7500; neighbours 4 Cd at 2.89–3.25 Å, 7 Mg at 2.90–3.14 Å
Volume 42.6 Å³ per formula unit, formation energy -0.075 eV/atom